## Crystal structures (computed, machine-learned potential, ±0.03 eV/atom)

### Na6MgZr3Si4S2O24
Space group P1 (No. 1), 120 atoms in the conventional cell
Cell: a = 9.000 Å, b = 9.013 Å, c = 22.561 Å, α = 89.85 °, β = 89.41 °, γ = 60.07 °
Na: neighbours 6 to 8 O at 2.21–3.03 Å
Mg: neighbours 6 O at 1.92–2.55 Å
Zr: neighbours 6 O at 1.95–2.38 Å
Si: neighbours 4 O at 1.58–1.66 Å
S: neighbours 4 O at 1.44–1.50 Å
O: neighbours 0 to 1 S at 1.44–1.50 Å, 0 to 1 Mg at 1.92–2.55 Å, 0 to 3 Na at 2.21–3.03 Å, 0 to 1 Si at 1.58–1.66 Å, 0 to 1 Zr at 1.95–2.38 Å
Volume 528.6 Å³ per formula unit, formation energy -2.787 eV/atom

### Na2Mg2Zr6Si3S9O48
Space group P1 (No. 1), 210 atoms in the conventional cell
Cell: a = 8.808 Å, b = 15.286 Å, c = 22.502 Å, α = 89.84 °, β = 89.86 °, γ = 89.97 °
Na: neighbours 5 to 6 O at 2.25–2.94 Å
Mg: neighbours 6 O at 1.88–2.30 Å
Zr: neighbours 6 O at 1.87–2.25 Å
Si: neighbours 4 O at 1.55–1.68 Å
S: neighbours 4 O at 1.44–1.51 Å
O: neighbours 0 to 1 Si at 1.55–1.68 Å, 0 to 1 Mg at 1.88–2.30 Å, 0 to 1 Na at 2.25–2.94 Å, 0 to 1 Zr at 1.87–2.25 Å, 0 to 1 S at 1.44–1.51 Å
Volume 1009.9 Å³ per formula unit, formation energy -2.469 eV/atom

### Na2Mg5Sn3S12O48
Space group P1 (No. 1), 210 atoms in the conventional cell
Cell: a = 8.422 Å, b = 14.587 Å, c = 22.086 Å, α = 90.07 °, β = 90.06 °, γ = 90.03 °
Na: neighbours 6 O at 2.34–2.81 Å
Mg: neighbours 6 O at 1.98–2.15 Å
Sn: neighbours 6 O at 1.98–2.07 Å
S: neighbours 4 O at 1.42–1.54 Å
O: neighbours 1 S at 1.42–1.54 Å, 0 to 1 Mg at 1.98–2.15 Å, 0 to 1 Sn at 1.98–2.07 Å, 0 to 1 Na at 2.34–2.81 Å
Volume 904.5 Å³ per formula unit, formation energy -1.937 eV/atom

### Na2Mg3SnS6O24
Space group P3 (No. 143), 108 atoms in the conventional cell
Cell: a = 8.537 Å, c = 21.881 Å
Na ×1 at 0.3333 0.6667 0.5056
Na ×1 at 0.3333 0.6667 0.0038
Na ×1 at 0.0000 0.0000 0.8297
Na ×1 at 0.0000 0.0000 0.3359
Na ×1 at 0.6667 0.3333 0.1742
Na ×1 at 0.6667 0.3333 0.6601
Mg ×1 at 0.3333 0.6667 0.6421
Mg ×1 at 0.3333 0.6667 0.1472
Mg ×1 at 0.0000 0.0000 0.6808
Mg ×1 at 0.0000 0.0000 0.1884
Mg ×1 at 0.0000 0.0000 0.9809
Mg ×1 at 0.0000 0.0000 0.4836
Mg ×1 at 0.6667 0.3333 0.5206
Mg ×1 at 0.6667 0.3333 0.3158
Mg ×1 at 0.6667 0.3333 0.8076
Sn ×1 at 0.3333 0.6667 0.3535
Sn ×1 at 0.3333 0.6667 0.8480
Sn ×1 at 0.6667 0.3333 0.0211
S ×3 at 0.6299 0.6674 0.2483
S ×3 at 0.6330 0.9616 0.7502
S ×3 at 0.2978 0.0020 0.5836
S ×3 at 0.2930 0.2949 0.0814
S ×3 at 0.9626 0.3369 0.9155
S ×3 at 0.9596 0.6294 0.4151
O ×3 at 0.5475 0.6963 0.3047
O ×3 at 0.5600 0.8614 0.8119
O ×3 at 0.1529 0.6784 0.7016
O ×3 at 0.1359 0.4690 0.1944
O ×3 at 0.2038 0.0005 0.6398
O ×3 at 0.2005 0.1942 0.1350
O ×3 at 0.7889 0.9903 0.0245
O ×3 at 0.7867 0.8113 0.5293
O ×3 at 0.8829 0.3607 0.9735
O ×3 at 0.8712 0.5250 0.4687
O ×3 at 0.4544 0.3208 0.3584
O ×3 at 0.4719 0.1415 0.8634
O ×3 at 0.3610 0.5039 0.4139
O ×3 at 0.3564 0.8540 0.9150
O ×3 at 0.3408 0.8553 0.5861
O ×3 at 0.3324 0.4816 0.0829
O ×3 at 0.9976 0.8168 0.7502
O ×3 at 0.0027 0.1849 0.2474
O ×3 at 0.9807 0.1776 0.9195
O ×3 at 0.9930 0.8136 0.4178
O ×3 at 0.7008 0.1748 0.0816
O ×3 at 0.7089 0.5329 0.5810
O ×3 at 0.6261 0.4954 0.2524
O ×3 at 0.6213 0.1261 0.7531
Volume 460.3 Å³ per formula unit, formation energy -2.030 eV/atom

### Na6Mg7SnS12O48
Space group P1 (No. 1), 222 atoms in the conventional cell
Cell: a = 8.591 Å, b = 14.915 Å, c = 21.721 Å, α = 90.03 °, β = 90.11 °, γ = 90.01 °
Na: neighbours 6 to 9 O at 2.29–3.03 Å
Mg: neighbours 6 O at 1.97–2.15 Å
Sn: neighbours 6 O at 2.00–2.05 Å
S: neighbours 4 O at 1.44–1.53 Å
O: neighbours 1 S at 1.44–1.53 Å, 0 to 1 Mg at 1.97–2.15 Å, 0 to 3 Na at 2.29–3.03 Å, 0 to 1 Sn at 2.00–2.05 Å
Volume 927.8 Å³ per formula unit, formation energy -2.118 eV/atom

### Na9Mg11TaS18O72
Space group P1 (No. 1), 111 atoms in the conventional cell
Cell: a = 8.591 Å, b = 8.614 Å, c = 21.797 Å, α = 90.29 °, β = 90.01 °, γ = 119.87 °
Na: neighbours 6 to 8 O at 2.27–2.81 Å
Mg: neighbours 6 O at 1.96–2.20 Å
Ta: neighbours 6 O at 1.94–1.97 Å
S: neighbours 4 O at 1.43–1.57 Å
O: neighbours 1 S at 1.43–1.57 Å, 0 to 1 Mg at 1.96–2.20 Å, 0 to 2 Na at 2.27–2.81 Å, 0 to 1 Ta at 1.94–1.97 Å
Volume 1398.6 Å³ per formula unit, formation energy -2.163 eV/atom

### Na3Mg5TaS9O36
Space group P3c1 (No. 158), 108 atoms in the conventional cell
Cell: a = 8.558 Å, c = 21.886 Å
Na ×2 at 0.6667 0.3333 0.5037
Na ×2 at 0.3333 0.6667 0.8314
Na ×2 at 0.0000 0.0000 0.1587
Mg ×2 at 0.6667 0.3333 0.3547
Mg ×2 at 0.6667 0.3333 0.6439
Mg ×2 at 0.3333 0.6667 0.6811
Mg ×2 at 0.3333 0.6667 0.9825
Mg ×2 at 0.0000 0.0000 0.0239
Ta ×2 at 0.0000 0.0000 0.3127
S ×6 at 0.9606 0.3395 0.2513
S ×6 at 0.6279 0.6646 0.5826
S ×6 at 0.2951 0.9991 0.9187
O ×6 at 0.8736 0.3450 0.3072
O ×6 at 0.4537 0.3061 0.6974
O ×6 at 0.5437 0.6853 0.6377
O ×6 at 0.1300 0.6623 0.0270
O ×6 at 0.1975 0.0047 0.9709
O ×6 at 0.8093 0.9965 0.3614
O ×6 at 0.6903 0.1607 0.4144
O ×6 at 0.6306 0.4946 0.5850
O ×6 at 0.3553 0.4954 0.7474
O ×6 at 0.3057 0.8358 0.9140
O ×6 at 0.0020 0.8163 0.0809
O ×6 at 0.9884 0.1745 0.2566
Volume 694.0 Å³ per formula unit, formation energy -2.136 eV/atom

### Na2Mg3TiS6O24
Space group P3 (No. 143), 108 atoms in the conventional cell
Cell: a = 8.507 Å, c = 21.794 Å
Na ×1 at 0.0000 0.0000 0.5050
Na ×1 at 0.0000 0.0000 0.0038
Na ×1 at 0.6667 0.3333 0.8342
Na ×1 at 0.6667 0.3333 0.3372
Na ×1 at 0.3333 0.6667 0.1717
Na ×1 at 0.3333 0.6667 0.6600
Mg ×1 at 0.0000 0.0000 0.6421
Mg ×1 at 0.0000 0.0000 0.1478
Mg ×1 at 0.6667 0.3333 0.6835
Mg ×1 at 0.6667 0.3333 0.1903
Mg ×1 at 0.6667 0.3333 0.9800
Mg ×1 at 0.6667 0.3333 0.4847
Mg ×1 at 0.3333 0.6667 0.5191
Mg ×1 at 0.3333 0.6667 0.3131
Mg ×1 at 0.3333 0.6667 0.8101
Ti ×1 at 0.0000 0.0000 0.3542
Ti ×1 at 0.0000 0.0000 0.8508
Ti ×1 at 0.3333 0.6667 0.0223
S ×3 at 0.2934 0.0004 0.2486
S ×3 at 0.2943 0.2902 0.7505
S ×3 at 0.9645 0.3366 0.5845
S ×3 at 0.9593 0.6266 0.0817
S ×3 at 0.6268 0.6699 0.9160
S ×3 at 0.6263 0.9609 0.4139
O ×3 at 0.1862 0.9966 0.3033
O ×3 at 0.1929 0.1831 0.8094
O ×3 at 0.8112 0.0029 0.6988
O ×3 at 0.7942 0.8041 0.1927
O ×3 at 0.8735 0.3371 0.6416
O ×3 at 0.8796 0.5215 0.1365
O ×3 at 0.4591 0.3202 0.0260
O ×3 at 0.4519 0.1510 0.5310
O ×3 at 0.5329 0.6841 0.9721
O ×3 at 0.5529 0.8462 0.4672
O ×3 at 0.1243 0.6564 0.3575
O ×3 at 0.1350 0.4719 0.8617
O ×3 at 0.0020 0.8229 0.4077
O ×3 at 0.0270 0.1911 0.9167
O ×3 at 0.0140 0.1940 0.5871
O ×3 at 0.9903 0.8105 0.0848
O ×3 at 0.6927 0.1647 0.7552
O ×3 at 0.7044 0.5338 0.2514
O ×3 at 0.6464 0.5103 0.9199
O ×3 at 0.6389 0.1367 0.4202
O ×3 at 0.3562 0.5026 0.0764
O ×3 at 0.3841 0.8698 0.5796
O ×3 at 0.3210 0.8449 0.2509
O ×3 at 0.3031 0.4648 0.7540
Volume 455.3 Å³ per formula unit, formation energy -2.144 eV/atom

---

## Crystal structures (±0.7 kcal/mol per atom)

### Na6Mg7TiS12O48
Space group P1 (No. 1), 222 atoms in the conventional cell
Cell: a = 8.577 Å, b = 14.890 Å, c = 21.661 Å, α = 89.95 °, β = 89.90 °, γ = 89.98 °
Na: neighbours 6 to 9 O at 2.30–3.04 Å
Mg: neighbours 6 O at 1.97–2.18 Å
Ti: neighbours 6 O at 1.89–1.99 Å
S: neighbours 4 O at 1.44–1.52 Å
O: neighbours 1 S at 1.44–1.52 Å, 0 to 1 Mg at 1.97–2.18 Å, 0 to 3 Na at 2.30–3.04 Å, 0 to 1 Ti at 1.89–1.99 Å
Volume 922.2 Å³ per formula unit, formation energy -3707 kcal/mol

---

### Na2Mg5Ti3S12O48
Space group P1 (No. 1), 210 atoms in the conventional cell
Cell: a = 8.439 Å, b = 14.619 Å, c = 21.886 Å, α = 89.93 °, β = 89.95 °, γ = 89.96 °
Na: neighbours 6 O at 2.32–2.76 Å
Mg: neighbours 6 O at 1.97–2.12 Å
Ti: neighbours 6 O at 1.85–2.03 Å
S: neighbours 4 O at 1.43–1.54 Å
O: neighbours 1 S at 1.43–1.54 Å, 0 to 1 Mg at 1.97–2.12 Å, 0 to 1 Ti at 1.85–2.03 Å, 0 to 1 Na at 2.32–2.76 Å
Volume 899.9 Å³ per formula unit, formation energy -3408 kcal/mol

---

### NaMgYS3O12
Space group R3c (No. 161), 108 atoms in the conventional cell
Cell: a = 8.813 Å, c = 22.689 Å
Na ×6 at 0.6667 0.3333 0.8285; neighbours 6 O at 2.37–2.66 Å
Y ×6 at 0.6667 0.3333 0.9782; neighbours 6 O at 2.16–2.23 Å
Mg ×6 at 0.6667 0.3333 0.6853; neighbours 6 O at 2.09–2.13 Å
S ×18 at 0.6385 0.6840 0.9180; neighbours 4 O at 1.46–1.48 Å
O ×18 at 0.5430 0.6835 0.9704; neighbours 1 S at 1.46 Å, 1 Mg at 2.09 Å
O ×18 at 0.7982 0.0058 0.6976; neighbours 1 S at 1.47 Å, 1 Y at 2.16 Å
O ×18 at 0.6989 0.1759 0.7495; neighbours 1 S at 1.46 Å, 1 Mg at 2.13 Å, 1 Na at 2.37 Å
O ×18 at 0.6618 0.5285 0.9172; neighbours 1 S at 1.48 Å, 1 Y at 2.23 Å, 1 Na at 2.66 Å
Volume 254.4 Å³ per formula unit, formation energy -956 kcal/mol
Same arrangement of atoms: AgCaTiP3O12, NaZnGaS3O12, NaZnScS3O12, SrFeTiP3O12